Crystal structures (calculated, from a machine-learned potential, ±0.03 eV/atom)

### GdRe3O15
Space group Pna2_1 (No. 33), 76 atoms in the conventional cell
Cell: a = 14.801 Å, b = 8.440 Å, c = 10.843 Å
Gd ×4; neighbours 9 O at 2.31–2.69 Å
Re ×4; neighbours 4 O at 1.71–1.75 Å
Re ×4; neighbours 4 O at 1.70–1.76 Å
Re ×4; neighbours 4 O at 1.71–1.76 Å
O ×4; neighbours 1 Re at 1.75 Å, 1 Gd at 2.32 Å
O ×4; neighbours 1 Re at 1.76 Å, 1 Gd at 2.33 Å
O ×4; neighbours 1 Re at 1.76 Å, 1 Gd at 2.31 Å
O ×4; neighbours 1 Gd at 2.63 Å
O ×4; neighbours 1 Gd at 2.63 Å
O ×4; neighbours 1 Gd at 2.69 Å
O ×4; neighbours 1 Re at 1.71 Å
O ×4; neighbours 1 Re at 1.75 Å, 1 Gd at 2.33 Å
O ×4; neighbours 1 Re at 1.71 Å
O ×4; neighbours 1 Re at 1.71 Å
O ×4; neighbours 1 Re at 1.70 Å
O ×4; neighbours 1 Re at 1.75 Å, 1 Gd at 2.32 Å
O ×4; neighbours 1 Re at 1.71 Å
O ×4; neighbours 1 Re at 1.71 Å
O ×4; neighbours 1 Re at 1.75 Å, 1 Gd at 2.37 Å
Volume 338.6 Å³ per formula unit, formation energy -1.247 eV/atom

### Gd3RuO7
Space group Cmcm (No. 63), 44 atoms in the conventional cell
Cell: a = 10.576 Å, b = 7.221 Å, c = 7.380 Å
Gd ×8; neighbours 7 O at 2.22–2.48 Å
Gd ×4; neighbours 8 O at 2.32–2.63 Å
Ru ×4; neighbours 6 O at 1.95 Å
O ×4; neighbours 2 Ru at 1.95 Å, 2 Gd at 2.48 Å
O ×8; neighbours 4 Gd at 2.22–2.32 Å
O ×16; neighbours 1 Ru at 1.95 Å, 3 Gd at 2.36–2.63 Å
Volume 140.9 Å³ per formula unit, formation energy -2.983 eV/atom

### Sr2GdRuO6
Space group C2/m (No. 12), 20 atoms in the conventional cell
Cell: a = 9.936 Å, b = 5.768 Å, c = 5.849 Å, β = 124.85 °
Sr ×4; neighbours 12 O at 2.51–3.35 Å
Gd ×2; neighbours 6 O at 2.23 Å
Ru ×2; neighbours 6 O at 1.95 Å
O ×4; neighbours 1 Ru at 1.95 Å, 1 Gd at 2.24 Å, 4 Sr at 2.51–3.35 Å
O ×8; neighbours 1 Ru at 1.95 Å, 1 Gd at 2.23 Å, 4 Sr at 2.59–3.28 Å
Volume 137.5 Å³ per formula unit, formation energy -2.662 eV/atom

### Sr2GdRuO6
Space group I4/m (No. 87), 20 atoms in the conventional cell
Cell: a = 5.745 Å, c = 8.328 Å
Sr ×4; neighbours 12 O at 2.60–3.27 Å
Gd ×2; neighbours 6 O at 2.22–2.23 Å
Ru ×2; neighbours 6 O at 1.94 Å
O ×4; neighbours 1 Ru at 1.95 Å, 1 Gd at 2.22 Å, 4 Sr at 2.88 Å
O ×8; neighbours 1 Ru at 1.94 Å, 1 Gd at 2.23 Å, 4 Sr at 2.60–3.27 Å
Volume 137.4 Å³ per formula unit, formation energy -2.656 eV/atom
Same arrangement of atoms: Sr2YTaO6, Ba2GdNbO6, Sr2ZnMoO6, Ca2MnTiO6

### Sr2GdRuO6
Space group P2_1/c (No. 14), 20 atoms in the conventional cell
Cell: a = 5.766 Å, b = 5.821 Å, c = 9.970 Å, β = 124.91 °
Sr ×4; neighbours 10 O at 2.52–3.30 Å
Gd ×2; neighbours 6 O at 2.24 Å
Ru ×2; neighbours 6 O at 1.95 Å
O ×4; neighbours 1 Ru at 1.95 Å, 1 Gd at 2.24 Å, 4 Sr at 2.52–3.30 Å
O ×4; neighbours 1 Ru at 1.96 Å, 1 Gd at 2.25 Å, 3 Sr at 2.53–2.86 Å
O ×4; neighbours 1 Ru at 1.95 Å, 1 Gd at 2.24 Å, 3 Sr at 2.53–2.90 Å
Volume 137.2 Å³ per formula unit, formation energy -2.669 eV/atom

### Gd2S3O12
Space group P1 (No. 1), 17 atoms in the conventional cell
Cell: a = 6.304 Å, b = 6.761 Å, c = 6.981 Å, α = 80.09 °, β = 67.24 °, γ = 86.88 °
Gd ×1; neighbours 8 O at 2.31–2.74 Å
Gd ×1; neighbours 8 O at 2.28–2.47 Å
S ×1; neighbours 3 O at 1.50–1.57 Å
S ×1; neighbours 3 O at 1.50–1.55 Å
S ×1; neighbours 3 O at 1.46–1.48 Å
O ×1; neighbours 1 S at 1.50 Å, 1 Gd at 2.35 Å
O ×1; neighbours 1 S at 1.57 Å, 2 Gd at 2.41–2.45 Å
O ×1; neighbours 1 S at 1.55 Å, 2 Gd at 2.38–2.42 Å
O ×1; neighbours 1 S at 1.50 Å, 1 Gd at 2.31 Å
O ×1; neighbours 1 S at 1.55 Å, 2 Gd at 2.33–2.47 Å
O ×1; neighbours 1 S at 1.55 Å, 2 Gd at 2.33–2.41 Å
O ×1; neighbours 1 S at 1.46 Å, 1 Gd at 2.40 Å
O ×1; neighbours 1 S at 1.47 Å, 1 Gd at 2.44 Å
O ×1; neighbours 1 S at 1.48 Å, 1 Gd at 2.35 Å
O ×1; neighbours 2 Gd at 2.28–2.31 Å
O ×1; neighbours 1 O at 1.20 Å, 1 Gd at 2.74 Å
O ×1; neighbours 1 O at 1.20 Å
Volume 270.2 Å³ per formula unit, formation energy -1.778 eV/atom

### Gd10S14O
Space group I4_1/acd (No. 142), 200 atoms in the conventional cell
Cell: a = 14.644 Å, c = 19.420 Å
Gd ×32; neighbours 1 O at 2.34 Å, 7 S at 2.70–3.30 Å
Gd ×32; neighbours 8 S at 2.73–3.37 Å
Gd ×16; neighbours 8 S at 2.78–2.96 Å
S ×16; neighbours 6 Gd at 2.75–2.96 Å
S ×32; neighbours 5 Gd at 2.78–2.87 Å
S ×32; neighbours 5 Gd at 2.70–3.30 Å
S ×32; neighbours 6 Gd at 2.80–3.37 Å
O ×8; neighbours 4 Gd at 2.34 Å
Volume 520.6 Å³ per formula unit, formation energy -2.495 eV/atom
Same arrangement of atoms: Sm10S14O, La10S14O, Nd10S14O, Ce10S14O

### Gd4Si2S3O7
Space group I4_1/amd (No. 141), 128 atoms in the conventional cell
Cell: a = 11.699 Å, c = 13.754 Å
Gd ×16; neighbours 4 O at 2.31–3.18 Å, 5 S at 2.78–3.35 Å
Gd ×16; neighbours 6 O at 2.40–2.54 Å, 3 S at 2.84–2.87 Å
Si ×16; neighbours 4 O at 1.62–1.64 Å
S ×16; neighbours 6 Gd at 2.78–3.35 Å
S ×4; neighbours 4 Gd at 2.80 Å
S ×4; neighbours 4 Gd at 2.84 Å
O ×32; neighbours 1 Si at 1.62 Å, 3 Gd at 2.40–2.54 Å
O ×16; neighbours 1 Si at 1.64 Å, 3 Gd at 2.31–2.41 Å
O ×8; neighbours 2 Si at 1.62 Å, 2 Gd at 3.18 Å
Volume 235.3 Å³ per formula unit, formation energy -3.237 eV/atom
Same arrangement of atoms: La4Si2S3O7, Tb4Si2S3O7, Sm4Si2S3O7, Sm4Si2Se3O7

* * *

Crystal structures (±0.03 eV per atom)

TlGdS2O9
Space group P2_1/c (No. 14), 52 atoms in the conventional cell
Cell: a = 9.871 Å, b = 8.933 Å, c = 10.303 Å, β = 118.19 °
Gd ×4; neighbours 9 O at 2.34–2.70 Å
Tl ×4; neighbours 8 O at 2.77–3.10 Å
S ×4; neighbours 4 O at 1.47 Å
S ×4; neighbours 4 O at 1.47 Å
O ×4; neighbours 1 S at 1.48 Å, 1 Gd at 2.42 Å, 1 Tl at 2.94 Å
O ×4; neighbours 1 S at 1.47 Å, 1 Gd at 2.36 Å, 1 Tl at 3.05 Å
O ×4; neighbours 1 S at 1.47 Å, 1 Gd at 2.36 Å, 1 Tl at 3.02 Å
O ×4; neighbours 1 S at 1.48 Å, 1 Gd at 2.51 Å, 1 Tl at 2.82 Å
O ×4; neighbours 1 Gd at 2.70 Å
O ×4; neighbours 1 S at 1.48 Å, 1 Gd at 2.43 Å, 1 Tl at 2.95 Å
O ×4; neighbours 1 S at 1.48 Å, 1 Gd at 2.50 Å, 1 Tl at 2.77 Å
O ×4; neighbours 1 S at 1.47 Å, 1 Gd at 2.34 Å, 1 Tl at 3.10 Å
O ×4; neighbours 1 S at 1.47 Å, 1 Gd at 2.34 Å, 1 Tl at 3.09 Å
Volume 200.2 Å³ per formula unit, formation energy -23.10 eV per formula unit

Gd3SbO7
Space group Pnma (No. 62), 44 atoms in the conventional cell
Cell: a = 7.490 Å, b = 10.609 Å, c = 7.374 Å
Gd ×4; neighbours 8 O at 2.34–2.75 Å
Gd ×8; neighbours 7 O at 2.23–2.60 Å
Sb ×4; neighbours 6 O at 1.96 Å
O ×8; neighbours 1 Sb at 1.97 Å, 3 Gd at 2.34–2.60 Å
O ×8; neighbours 1 Sb at 1.96 Å, 3 Gd at 2.33–2.75 Å
O ×4; neighbours 2 Sb at 1.97 Å, 2 Gd at 2.60 Å
O ×8; neighbours 4 Gd at 2.23–2.35 Å
Volume 146.5 Å³ per formula unit, formation energy -35.76 eV per formula unit

Gd3Sb5O12
Space group I-43m (No. 217), 80 atoms in the conventional cell
Cell: a = 10.795 Å
Gd ×12; neighbours 8 O at 2.26–2.60 Å
Sb ×12; neighbours 4 O at 1.95–2.21 Å
Sb ×8; neighbours 3 O at 2.00 Å
O ×24; neighbours 1 Sb at 1.95 Å, 2 Gd at 2.26 Å
O ×24; neighbours 2 Sb at 2.00–2.21 Å, 2 Gd at 2.60 Å
Volume 314.5 Å³ per formula unit, formation energy -49.08 eV per formula unit
Same arrangement of atoms: Ho3Sb5O12, In3Sb5O12, La3Sb5O12, Lu3Sb5O12

Sr2GdSbO6
Space group Pn-3 (No. 201), 40 atoms in the conventional cell
Cell: a = 8.290 Å
Sr ×2; neighbours 12 O at 2.93 Å
Sr ×6; neighbours 12 O at 2.54–3.32 Å
Gd ×4; neighbours 6 O at 2.24 Å
Sb ×4; neighbours 6 O at 1.98 Å
O ×24; neighbours 1 Sb at 1.98 Å, 1 Gd at 2.24 Å, 4 Sr at 2.54–3.32 Å
Volume 142.4 Å³ per formula unit, formation energy -29.75 eV per formula unit
Same arrangement of atoms: Ba2CePrO6, Ba2PrBiO6, Sr2DyNbO6, Ba2TbCeO6

Sr2GdSbO6
Space group Fm-3m (No. 225), 40 atoms in the conventional cell
Cell: a = 8.332 Å
Sr ×8; neighbours 12 O at 2.95 Å
Gd ×4; neighbours 6 O at 2.21 Å
Sb ×4; neighbours 6 O at 1.96 Å
O ×24; neighbours 1 Sb at 1.96 Å, 1 Gd at 2.21 Å, 4 Sr at 2.95 Å
Volume 144.6 Å³ per formula unit, formation energy -29.35 eV per formula unit
Same arrangement of atoms: Rb2KInBr6, Rb2TlNiF6, Cs2KBiCl6, Cs2LiLaBr6

Gd2SeO2
Space group P-3m1 (No. 164), 5 atoms in the conventional cell
Cell: a = 3.865 Å, c = 6.833 Å
Gd ×2; neighbours 4 O at 2.30 Å, 3 Se at 2.98 Å
Se ×1; neighbours 6 Gd at 2.98 Å
O ×2; neighbours 4 Gd at 2.30 Å
Volume 88.4 Å³ per formula unit, formation energy -17.02 eV per formula unit
Same arrangement of atoms: BaMg2N2, Gd2SO2, Er2TeO2, Tm2SO2